Crystal structures (calculated, ±0.05 eV per atom)

NaTl
Space group Cmcm (No. 63), 16 atoms in the conventional cell
Cell: a = 9.425 Å, b = 7.849 Å, c = 6.103 Å
Na ×8 at 0.3144 0.3299 0.2500
Tl ×4 at 0.5000 0.0000 0.5000
Tl ×4 at 0.5000 0.6573 0.2500
Volume 56.4 Å³ per formula unit, formation energy -0.22 eV per formula unit

NaYTl2
Space group P4/mmm (No. 123), 4 atoms in the conventional cell
Cell: a = 5.279 Å, c = 3.668 Å
Na ×1 at 0.0000 0.0000 0.5000
Y ×1 at 0.5000 0.5000 0.5000
Tl ×2 at 0.5000 0.0000 0.0000
Volume 102.2 Å³ per formula unit, formation energy -1.58 eV per formula unit

NaYTl2
Space group Fm-3m (No. 225), 16 atoms in the conventional cell
Cell: a = 7.405 Å
Na ×4 at 0.0000 0.5000 0.5000
Y ×4 at 0.0000 0.5000 0.0000
Tl ×8 at 0.7500 0.2500 0.7500
Volume 101.5 Å³ per formula unit, formation energy -1.36 eV per formula unit